## Relaxed crystal structures (calculated, from a machine-learned potential, ±0.05 eV/atom)

### LiMnPO4
Space group Cccm (No. 66), 56 atoms in the conventional cell
Cell: a = 7.599 Å, b = 15.217 Å, c = 5.972 Å
Li ×8 at 0.5000 0.2617 0.7500; neighbours 4 O at 1.94–1.99 Å
Mn ×8 at 0.7045 0.0981 0.0000; neighbours 4 O at 1.97–2.11 Å
P ×8 at 0.2085 0.3712 0.0000; neighbours 4 O at 1.51–1.56 Å
O ×8 at 0.1775 0.4692 0.0000; neighbours 1 P at 1.51 Å, 1 Mn at 1.97 Å
O ×16 at 0.3077 0.3440 0.7867; neighbours 1 P at 1.54 Å, 1 Li at 1.94 Å, 1 Mn at 2.08 Å
O ×8 at 0.5259 0.1760 0.5000; neighbours 1 P at 1.56 Å, 2 Li at 1.99 Å, 1 Mn at 2.11 Å
Volume 86.3 Å³ per formula unit, formation energy -2.517 eV/atom

### MnFeSeS
Space group R3m (No. 160), 12 atoms in the conventional cell
Cell: a = 3.703 Å, c = 18.163 Å
Mn ×3 at 0.0000 0.0000 0.5044; neighbours 3 S at 2.60 Å, 3 Se at 2.69 Å
Fe ×3 at 0.3333 0.6667 0.6627; neighbours 3 S at 2.56 Å, 3 Se at 2.63 Å
Se ×3 at 0.3333 0.6667 0.4141; neighbours 3 Fe at 2.63 Å, 3 Mn at 2.69 Å
S ×3 at 0.6667 0.3333 0.5855; neighbours 3 Fe at 2.56 Å, 3 Mn at 2.60 Å
Volume 71.9 Å³ per formula unit, formation energy -0.673 eV/atom
Same arrangement of atoms: NbVCN, TiVCN, TiTaCN, HfTiCN

### CdV2O6
Space group Pbcn (No. 60), 36 atoms in the conventional cell
Cell: a = 14.118 Å, b = 5.676 Å, c = 4.917 Å
V ×8 at 0.6670 0.1876 0.7257; neighbours 6 O at 1.65–2.33 Å
Cd ×4 at 0.0000 0.2247 0.7500; neighbours 6 O at 2.19–2.41 Å
O ×8 at 0.7544 0.6462 0.3855; neighbours 3 V at 1.74–2.33 Å
O ×8 at 0.0912 0.8865 0.8884; neighbours 1 V at 1.65 Å, 2 Cd at 2.28–2.41 Å
O ×8 at 0.1039 0.4210 0.9889; neighbours 2 V at 1.77–2.05 Å, 1 Cd at 2.19 Å
Volume 98.5 Å³ per formula unit, formation energy -2.170 eV/atom

### CsInF3
Space group Pm-3m (No. 221), 5 atoms in the conventional cell
Cell: a = 4.556 Å
Cs ×1 at 0.5000 0.5000 0.5000; neighbours 12 F at 3.22 Å
In ×1 at 0.0000 0.0000 0.0000; neighbours 6 F at 2.28 Å
F ×3 at 0.5000 0.0000 0.0000; neighbours 2 In at 2.28 Å, 4 Cs at 3.22 Å
Volume 94.6 Å³ per formula unit, formation energy -2.518 eV/atom
Same arrangement of atoms: Ba3SiO, NiTbO3, Ca3PN, RbCdO3

### K3U2O6F7
Space group P2_1/m (No. 11), 36 atoms in the conventional cell
Cell: a = 6.349 Å, b = 11.648 Å, c = 8.791 Å, β = 96.33 °
K ×2 at 0.4436 0.7500 0.4584; neighbours 5 F at 2.56–2.95 Å, 4 O at 2.96–3.47 Å
K ×2 at 0.1343 0.7500 0.0543; neighbours 4 F at 2.62–2.74 Å, 4 O at 2.72–3.12 Å
K ×2 at 0.0000 0.5000 0.5000; neighbours 4 F at 2.51–2.76 Å, 4 O at 2.75–3.41 Å
U ×4 at 0.3905 0.0571 0.1885; neighbours 2 O at 1.79 Å, 5 F at 2.19–2.35 Å
O ×2 at 0.7240 0.7500 0.2101; neighbours 2 K at 2.96–3.07 Å
O ×4 at 0.1478 0.0943 0.0772; neighbours 1 U at 1.79 Å, 1 K at 2.72 Å
O ×4 at 0.3603 0.5241 0.7025; neighbours 1 U at 1.80 Å, 2 K at 2.75–3.47 Å
O ×2 at 0.0994 0.7500 0.6974; neighbours 4 K at 3.12–3.41 Å
F ×2 at 0.5047 0.7500 0.7955; neighbours 2 U at 2.34 Å, 1 K at 2.95 Å
F ×4 at 0.2708 0.1254 0.3949; neighbours 1 U at 2.19 Å, 2 K at 2.51–2.56 Å
F ×4 at 0.2350 0.5959 0.2864; neighbours 1 U at 2.25 Å, 3 K at 2.61–2.76 Å
F ×4 at 0.4356 0.6000 0.0273; neighbours 2 U at 2.35 Å, 1 K at 2.62 Å
Volume 323.1 Å³ per formula unit, formation energy -2.699 eV/atom

### Pd3AuSn2
Space group P-3m1 (No. 164), 6 atoms in the conventional cell
Cell: a = 4.518 Å, c = 5.643 Å
Sn ×2 at 0.3333 0.6667 0.2138; neighbours 8 Pd at 2.64–2.87 Å, 3 Au at 3.07 Å
Pd ×2 at 0.3333 0.6667 0.7189; neighbours 5 Sn at 2.64–2.85 Å, 3 Au at 2.89 Å, 3 Pd at 3.05 Å
Pd ×1 at 0.0000 0.0000 0.0000; neighbours 2 Au at 2.82 Å, 6 Sn at 2.87 Å, 6 Pd at 3.05 Å
Au ×1 at 0.0000 0.0000 0.5000; neighbours 8 Pd at 2.82–2.89 Å, 6 Sn at 3.07 Å
Volume 99.8 Å³ per formula unit, formation energy -0.506 eV/atom

### SrI2O2
Space group P1 (No. 1), 20 atoms in the conventional cell
Cell: a = 4.223 Å, b = 10.614 Å, c = 11.603 Å, α = 89.30 °, β = 89.82 °, γ = 89.93 °
Sr ×1 at 0.8529 0.7865 0.1213; neighbours 4 O at 2.39–2.57 Å, 4 I at 3.44–3.79 Å
Sr ×1 at 0.3477 0.2120 0.3764; neighbours 4 O at 2.39–2.55 Å, 4 I at 3.42–3.77 Å
Sr ×1 at 0.3518 0.2954 0.8800; neighbours 4 O at 2.39–2.58 Å, 4 I at 3.46–3.73 Å
Sr ×1 at 0.8480 0.7183 0.6135; neighbours 4 O at 2.36–2.63 Å, 4 I at 3.39–3.86 Å
I ×1 at 0.8514 0.5513 0.9107; neighbours 1 I at 3.00 Å, 4 Sr at 3.46–3.86 Å
I ×1 at 0.8512 0.1187 0.6255; neighbours 1 O at 2.11 Å, 1 I at 3.09 Å
I ×1 at 0.8495 0.3822 0.1202; neighbours 1 O at 2.13 Å, 1 I at 3.00 Å
I ×1 at 0.8472 0.9506 0.4099; neighbours 1 I at 3.09 Å, 4 Sr at 3.39–3.79 Å
I ×1 at 0.3528 0.0415 0.0929; neighbours 1 I at 3.05 Å, 4 Sr at 3.44–3.77 Å
I ×1 at 0.3505 0.6150 0.3816; neighbours 1 O at 2.14 Å, 1 I at 3.00 Å
I ×1 at 0.3490 0.9181 0.8569; neighbours 1 O at 2.12 Å, 1 I at 3.05 Å
I ×1 at 0.3477 0.4376 0.5845; neighbours 1 I at 3.00 Å, 4 Sr at 3.42–3.73 Å
O ×1 at 0.3531 0.6811 0.1311; neighbours 1 O at 1.49 Å, 2 Sr at 2.39 Å
O ×1 at 0.8474 0.3165 0.3686; neighbours 1 O at 1.49 Å, 2 Sr at 2.39 Å
O ×1 at 0.8520 0.1891 0.8742; neighbours 1 O at 1.48 Å, 2 Sr at 2.39 Å
O ×1 at 0.3473 0.6992 0.7029; neighbours 1 O at 1.48 Å, 2 Sr at 2.36 Å
O ×1 at 0.3518 0.7494 0.2424; neighbours 1 O at 1.49 Å, 1 I at 2.14 Å, 2 Sr at 2.56 Å
O ×1 at 0.8488 0.2476 0.2574; neighbours 1 O at 1.49 Å, 1 I at 2.13 Å, 2 Sr at 2.55 Å
O ×1 at 0.8530 0.2512 0.7594; neighbours 1 O at 1.48 Å, 1 I at 2.11 Å, 2 Sr at 2.58 Å
O ×1 at 0.3470 0.8385 0.6906; neighbours 1 O at 1.48 Å, 1 I at 2.12 Å, 2 Sr at 2.63 Å
Volume 130.0 Å³ per formula unit, formation energy -1.163 eV/atom

### MgCo3
Space group P6_3/mmc (No. 194), 8 atoms in the conventional cell
Cell: a = 5.227 Å, c = 4.194 Å
Mg ×2 at 0.3333 0.6667 0.7500; neighbours 12 Co at 2.61–2.63 Å
Co ×6 at 0.3156 0.1578 0.7500; neighbours 8 Co at 2.47–2.75 Å, 4 Mg at 2.61–2.63 Å
Volume 49.6 Å³ per formula unit, formation energy 0.174 eV/atom
Same arrangement of atoms: CaNd3, Li3Ag, Au3Al, CrIr3